Crystal structures (computed, machine-learned potential, ±0.05 eV/atom)

SrCa7Co7FeO24
Space group P1 (No. 1), 40 atoms in the conventional cell
Cell: a = 7.419 Å, b = 7.432 Å, c = 7.455 Å, α = 89.64 °, β = 89.96 °, γ = 89.97 °
Sr ×1 at 0.2508 0.2359 0.2398; neighbours 12 O at 2.40–3.08 Å
Ca ×1 at 0.2497 0.7257 0.7340; neighbours 10 O at 2.32–2.90 Å
Ca ×1 at 0.2501 0.7328 0.2247; neighbours 10 O at 2.32–2.99 Å
Ca ×1 at 0.7492 0.7758 0.7655; neighbours 10 O at 2.31–2.94 Å
Ca ×1 at 0.7498 0.7628 0.2741; neighbours 10 O at 2.31–2.92 Å
Ca ×1 at 0.2506 0.2340 0.7283; neighbours 11 O at 2.30–3.15 Å
Ca ×1 at 0.7499 0.2686 0.7694; neighbours 12 O at 2.31–3.02 Å
Ca ×1 at 0.7501 0.2731 0.2682; neighbours 10 O at 2.32–2.99 Å
Fe ×1 at 0.9989 0.9997 0.9999; neighbours 6 O at 1.88–1.90 Å
Co ×1 at 0.9989 0.9983 0.5015; neighbours 6 O at 1.88–1.93 Å
Co ×1 at 0.5016 0.9994 0.0001; neighbours 6 O at 1.89–1.91 Å
Co ×1 at 0.5011 0.9982 0.5015; neighbours 6 O at 1.88–1.92 Å
Co ×1 at 0.9984 0.5014 0.9977; neighbours 6 O at 1.87–1.93 Å
Co ×1 at 0.9990 0.5014 0.5016; neighbours 6 O at 1.87–1.92 Å
Co ×1 at 0.5018 0.5014 0.9976; neighbours 6 O at 1.88–1.92 Å
Co ×1 at 0.5010 0.5015 0.5016; neighbours 6 O at 1.88–1.92 Å
O ×1 at 0.0340 0.7528 0.9588; neighbours 1 Fe at 1.88 Å, 1 Co at 1.91 Å, 3 Ca at 2.33–2.56 Å
O ×1 at 0.9675 0.7508 0.5423; neighbours 2 Co at 1.88–1.89 Å, 3 Ca at 2.33–2.57 Å
O ×1 at 0.4649 0.7518 0.9573; neighbours 2 Co at 1.89 Å, 3 Ca at 2.32–2.55 Å
O ×1 at 0.5324 0.7504 0.5423; neighbours 2 Co at 1.88 Å, 3 Ca at 2.32–2.57 Å
O ×1 at 0.9604 0.2475 0.0363; neighbours 1 Fe at 1.88 Å, 1 Co at 1.93 Å, 3 Ca at 2.34–3.15 Å, 1 Sr at 2.64 Å
O ×1 at 0.0228 0.2482 0.4696; neighbours 2 Co at 1.88–1.91 Å, 1 Sr at 2.41 Å, 3 Ca at 2.53–3.02 Å
O ×1 at 0.5405 0.2491 0.0379; neighbours 2 Co at 1.90–1.92 Å, 2 Ca at 2.33–2.54 Å, 1 Sr at 2.62 Å
O ×1 at 0.4775 0.2486 0.4698; neighbours 2 Co at 1.88–1.90 Å, 1 Sr at 2.41 Å, 3 Ca at 2.52–3.02 Å
O ×1 at 0.2484 0.0363 0.9672; neighbours 1 Fe at 1.89 Å, 1 Co at 1.91 Å, 3 Ca at 2.30–2.95 Å, 1 Sr at 2.52 Å
O ×1 at 0.2497 0.9753 0.5429; neighbours 2 Co at 1.89 Å, 3 Ca at 2.33–2.99 Å, 1 Sr at 2.97 Å
O ×1 at 0.7511 0.9562 0.0310; neighbours 1 Fe at 1.88 Å, 1 Co at 1.89 Å, 4 Ca at 2.31–3.02 Å
O ×1 at 0.7503 0.0223 0.4561; neighbours 2 Co at 1.88 Å, 4 Ca at 2.32–2.98 Å
O ×1 at 0.2492 0.4795 0.0271; neighbours 2 Co at 1.88 Å, 3 Ca at 2.40–2.89 Å, 1 Sr at 2.40 Å
O ×1 at 0.2498 0.5355 0.4696; neighbours 2 Co at 1.89 Å, 3 Ca at 2.33–2.95 Å, 1 Sr at 2.82 Å
O ×1 at 0.7508 0.5313 0.9584; neighbours 2 Co at 1.87 Å, 4 Ca at 2.31–2.99 Å
O ×1 at 0.7503 0.4676 0.5287; neighbours 2 Co at 1.87 Å, 4 Ca at 2.32–2.90 Å
O ×1 at 0.9608 0.0380 0.7527; neighbours 1 Fe at 1.88 Å, 1 Co at 1.92 Å, 3 Ca at 2.32–2.60 Å
O ×1 at 0.0336 0.9578 0.2486; neighbours 1 Fe at 1.90 Å, 1 Co at 1.93 Å, 2 Ca at 2.33–2.56 Å, 1 Sr at 2.62 Å
O ×1 at 0.5404 0.0390 0.7523; neighbours 2 Co at 1.89–1.92 Å, 3 Ca at 2.31–2.60 Å
O ×1 at 0.4649 0.9570 0.2494; neighbours 2 Co at 1.90–1.92 Å, 2 Ca at 2.32–2.56 Å, 1 Sr at 2.61 Å
O ×1 at 0.0347 0.4594 0.7499; neighbours 2 Co at 1.89 Å, 3 Ca at 2.32–2.55 Å
O ×1 at 0.9669 0.5379 0.2484; neighbours 2 Co at 1.90–1.92 Å, 3 Ca at 2.33–2.56 Å, 1 Sr at 3.08 Å
O ×1 at 0.4651 0.4596 0.7499; neighbours 2 Co at 1.89 Å, 3 Ca at 2.32–2.55 Å
O ×1 at 0.5333 0.5383 0.2485; neighbours 2 Co at 1.91 Å, 3 Ca at 2.33–2.56 Å, 1 Sr at 3.08 Å
Volume 411.0 Å³ per formula unit, formation energy -1.938 eV/atom

---

Ca2AuHg
Space group Fm-3m (No. 225), 16 atoms in the conventional cell
Cell: a = 7.316 Å
Ca ×8 at 0.2500 0.7500 0.2500; neighbours 4 Hg at 3.17 Å, 4 Au at 3.17 Å, 6 Ca at 3.66 Å
Hg ×4 at 0.0000 0.0000 0.5000; neighbours 8 Ca at 3.17 Å
Au ×4 at 0.0000 0.5000 0.5000; neighbours 8 Ca at 3.17 Å
Volume 97.9 Å³ per formula unit, formation energy -0.602 eV/atom

---

Rb2CuInCl6
Space group Fm-3m (No. 225), 40 atoms in the conventional cell
Cell: a = 10.022 Å
Rb ×8 at 0.2500 0.7500 0.2500; neighbours 12 Cl at 3.54 Å
In ×4 at 0.5000 0.5000 0.0000; neighbours 6 Cl at 2.50 Å
Cu ×4 at 0.5000 0.5000 0.5000; neighbours 6 Cl at 2.51 Å
Cl ×24 at 0.2493 0.0000 0.0000; neighbours 1 In at 2.50 Å, 1 Cu at 2.51 Å, 4 Rb at 3.54 Å
Volume 251.7 Å³ per formula unit, formation energy -1.636 eV/atom

---

V3O4F2
Space group Pc (No. 7), 18 atoms in the conventional cell
Cell: a = 4.564 Å, b = 4.563 Å, c = 10.133 Å, β = 116.52 °
V ×2 at 0.9967 0.7537 0.0034; neighbours 4 O at 1.92–2.03 Å, 2 F at 2.05 Å
V ×2 at 0.2982 0.2742 0.8437; neighbours 4 O at 1.72–1.94 Å, 2 F at 2.09–2.14 Å, 1 V at 2.87 Å
V ×2 at 0.6878 0.7674 0.6570; neighbours 4 O at 1.88–2.03 Å, 2 F at 2.06 Å, 1 V at 2.87 Å
O ×2 at 0.6990 0.5628 0.4975; neighbours 3 V at 1.89–1.97 Å
O ×2 at 0.2982 0.0478 0.9936; neighbours 3 V at 1.84–2.00 Å
O ×2 at 0.0356 0.5542 0.8333; neighbours 3 V at 1.72–2.03 Å
O ×2 at 0.9836 0.0657 0.6715; neighbours 3 V at 1.88–1.94 Å
F ×2 at 0.3752 0.5428 0.1722; neighbours 3 V at 2.05–2.09 Å
F ×2 at 0.6258 0.0443 0.3277; neighbours 3 V at 2.05–2.14 Å
Volume 94.4 Å³ per formula unit, formation energy -2.720 eV/atom

Crystal structure (±0.03 eV/atom)

MnCrO4
Space group C2/m (No. 12), 48 atoms in the conventional cell
Cell: a = 10.090 Å, b = 9.304 Å, c = 6.850 Å, β = 103.38 °
Mn ×4 at 0.7941 0.0000 0.6346; neighbours 6 O at 2.07–2.19 Å
Mn ×4 at 0.5000 0.3185 0.0000; neighbours 6 O at 2.10–2.20 Å
Cr ×4 at 0.7249 0.0000 0.0891; neighbours 4 O at 1.62–1.75 Å
Cr ×4 at 0.5000 0.2444 0.5000; neighbours 4 O at 1.62–1.69 Å
O ×4 at 0.8566 0.0000 0.9622; neighbours 1 Cr at 1.75 Å, 3 Mn at 2.19 Å
O ×4 at 0.7876 0.0000 0.3302; neighbours 1 Cr at 1.63 Å, 1 Mn at 2.07 Å
O ×8 at 0.6307 0.1472 0.6051; neighbours 1 Cr at 1.62 Å, 1 Mn at 2.12 Å
O ×8 at 0.6372 0.8542 0.0239; neighbours 1 Cr at 1.62 Å, 1 Mn at 2.10 Å
O ×8 at 0.4552 0.6560 0.6808; neighbours 1 Cr at 1.69 Å, 2 Mn at 2.14 Å
Volume 78.2 Å³ per formula unit, formation energy -1.866 eV/atom